Relaxed crystal structures (computed, ±0.7 kcal/mol per atom)

Gd13Ge6O31F
Space group R3 (No. 146), 153 atoms in the conventional cell
Cell: a = 15.867 Å, c = 9.537 Å
Gd ×9; neighbours 7 O at 2.18–2.61 Å
Gd ×9; neighbours 7 O at 2.22–2.71 Å
Gd ×3; neighbours 7 O at 2.33–2.44 Å
Gd ×9; neighbours 7 O at 2.23–2.64 Å
Gd ×9; neighbours 6 O at 2.22–2.63 Å, 1 F at 2.37 Å
Ge ×9; neighbours 4 O at 1.75 Å
Ge ×9; neighbours 4 O at 1.74–1.77 Å
O ×9; neighbours 1 Ge at 1.76 Å, 3 Gd at 2.31–2.57 Å
O ×9; neighbours 1 Ge at 1.75 Å, 3 Gd at 2.37–2.71 Å
O ×9; neighbours 1 Ge at 1.76 Å, 3 Gd at 2.35–2.64 Å
O ×9; neighbours 1 Ge at 1.75 Å, 2 Gd at 2.31–2.33 Å
O ×9; neighbours 1 Ge at 1.75 Å, 2 Gd at 2.30–2.31 Å
O ×9; neighbours 1 Ge at 1.75 Å, 2 Gd at 2.29–2.40 Å
O ×9; neighbours 1 Ge at 1.74 Å, 2 Gd at 2.37 Å
O ×9; neighbours 4 Gd at 2.22–2.39 Å
O ×9; neighbours 1 Ge at 1.77 Å, 3 Gd at 2.33–2.52 Å
O ×9; neighbours 4 Gd at 2.18–2.33 Å
O ×3; neighbours 4 Gd at 2.31–2.44 Å
F ×3; neighbours 3 Gd at 2.37 Å
Volume 693.1 Å³ per formula unit, formation energy -3855 kcal/mol

KGdF4
Space group Pnma (No. 62), 24 atoms in the conventional cell
Cell: a = 6.100 Å, b = 3.629 Å, c = 15.340 Å
K ×4; neighbours 9 F at 2.56–3.24 Å
Gd ×4; neighbours 9 F at 2.24–2.44 Å
F ×4; neighbours 2 Gd at 2.30 Å, 2 K at 2.56–2.64 Å
F ×4; neighbours 3 Gd at 2.37–2.44 Å, 2 K at 3.24 Å
F ×4; neighbours 3 Gd at 2.35–2.39 Å, 1 K at 2.59 Å
F ×4; neighbours 1 Gd at 2.24 Å, 4 K at 2.65–2.69 Å
Volume 84.9 Å³ per formula unit, formation energy -549 kcal/mol

K2GdF5
Space group Pnma (No. 62), 32 atoms in the conventional cell
Cell: a = 10.706 Å, b = 7.328 Å, c = 6.558 Å
K ×8; neighbours 9 F at 2.63–3.41 Å
Gd ×4; neighbours 7 F at 2.22–2.30 Å
F ×4; neighbours 1 Gd at 2.22 Å, 4 K at 2.63–2.73 Å
F ×8; neighbours 2 Gd at 2.29 Å, 3 K at 2.72–3.41 Å
F ×4; neighbours 1 Gd at 2.22 Å, 4 K at 2.75–2.83 Å
F ×4; neighbours 1 Gd at 2.24 Å, 4 K at 2.64–2.72 Å
Volume 128.6 Å³ per formula unit, formation energy -685 kcal/mol

KLiGdF5
Space group P2_1/c (No. 14), 32 atoms in the conventional cell
Cell: a = 6.513 Å, b = 11.706 Å, c = 6.317 Å, β = 113.46 °
K ×4; neighbours 9 F at 2.61–3.15 Å
Li ×4; neighbours 4 F at 1.84–1.96 Å
Gd ×4; neighbours 8 F at 2.24–2.34 Å
F ×4; neighbours 2 Li at 1.93–1.96 Å, 1 Gd at 2.34 Å, 2 K at 2.76–3.15 Å
F ×4; neighbours 2 Gd at 2.28–2.32 Å, 2 K at 2.72–2.84 Å
F ×4; neighbours 2 Gd at 2.26–2.34 Å, 2 K at 2.61–2.70 Å
F ×4; neighbours 1 Li at 1.86 Å, 2 Gd at 2.32 Å, 1 K at 2.96 Å
F ×4; neighbours 1 Li at 1.84 Å, 1 Gd at 2.24 Å, 2 K at 2.62–2.64 Å
Volume 110.5 Å³ per formula unit, formation energy -695 kcal/mol

Na2MgGd2Si4O12F2
Space group P2_1/c (No. 14), 46 atoms in the conventional cell
Cell: a = 5.145 Å, b = 7.455 Å, c = 14.324 Å, β = 90.48 °
Na ×4; neighbours 1 F at 2.30 Å, 6 O at 2.37–2.96 Å
Gd ×4; neighbours 6 O at 2.27–2.82 Å, 2 F at 2.45 Å
Mg ×2; neighbours 2 F at 1.96 Å, 4 O at 2.06 Å
Si ×4; neighbours 4 O at 1.59–1.67 Å
Si ×4; neighbours 4 O at 1.60–1.66 Å
O ×4; neighbours 1 Si at 1.60 Å, 1 Mg at 2.06 Å, 1 Gd at 2.27 Å
O ×4; neighbours 2 Si at 1.66 Å, 1 Na at 2.70 Å, 1 Gd at 2.82 Å
O ×4; neighbours 1 Si at 1.61 Å, 2 Gd at 2.27–2.37 Å
O ×4; neighbours 2 Si at 1.64 Å, 2 Na at 2.50–2.96 Å
O ×4; neighbours 1 Si at 1.61 Å, 1 Mg at 2.07 Å, 1 Gd at 2.33 Å, 1 Na at 2.54 Å
O ×4; neighbours 1 Si at 1.59 Å, 1 Gd at 2.31 Å, 2 Na at 2.37–2.49 Å
F ×4; neighbours 1 Mg at 1.96 Å, 1 Na at 2.30 Å, 2 Gd at 2.45 Å
Volume 274.7 Å³ per formula unit, formation energy -1787 kcal/mol

NaGdF4
Space group P1 (No. 1), 18 atoms in the conventional cell
Cell: a = 5.986 Å, b = 6.960 Å, c = 6.969 Å, α = 62.09 °, β = 64.63 °, γ = 64.62 °
Na ×1; neighbours 6 F at 2.24–2.45 Å
Na ×1; neighbours 6 F at 2.23–2.37 Å
Na ×1; neighbours 9 F at 2.32–2.60 Å
Gd ×1; neighbours 9 F at 2.31–2.39 Å
Gd ×1; neighbours 9 F at 2.31–2.41 Å
Gd ×1; neighbours 9 F at 2.32–2.38 Å
F ×1; neighbours 2 Gd at 2.33 Å, 2 Na at 2.35–2.49 Å
F ×1; neighbours 2 Gd at 2.31–2.33 Å, 2 Na at 2.34–2.57 Å
F ×1; neighbours 2 Gd at 2.31–2.34 Å, 2 Na at 2.37–2.53 Å
F ×1; neighbours 2 Gd at 2.32 Å, 2 Na at 2.33–2.60 Å
F ×1; neighbours 2 Na at 2.30–2.49 Å, 2 Gd at 2.31–2.33 Å
F ×1; neighbours 2 Gd at 2.32 Å, 2 Na at 2.45–2.60 Å
F ×1; neighbours 2 Na at 2.31–2.32 Å, 2 Gd at 2.34 Å
F ×1; neighbours 1 Na at 2.24 Å, 3 Gd at 2.36–2.39 Å
F ×1; neighbours 2 Na at 2.24–2.34 Å, 2 Gd at 2.33 Å
F ×1; neighbours 1 Na at 2.33 Å, 3 Gd at 2.35–2.38 Å
F ×1; neighbours 1 Na at 2.31 Å, 3 Gd at 2.36–2.41 Å
F ×1; neighbours 2 Na at 2.23–2.35 Å, 2 Gd at 2.32 Å
Volume 74.1 Å³ per formula unit, formation energy -547 kcal/mol

NaGdTiNbO6F
Space group Ima2 (No. 46), 44 atoms in the conventional cell
Cell: a = 7.028 Å, b = 10.115 Å, c = 7.544 Å
Na ×4; neighbours 2 F at 2.21 Å, 6 O at 2.46–2.95 Å
Gd ×4; neighbours 2 F at 2.25 Å, 6 O at 2.38–2.76 Å
Ti ×4; neighbours 6 O at 1.92–1.98 Å
Nb ×4; neighbours 6 O at 1.83–2.23 Å
O ×4; neighbours 2 Ti at 1.92 Å, 2 Gd at 2.39–2.76 Å
O ×4; neighbours 2 Nb at 1.83–2.23 Å, 2 Na at 2.51 Å
O ×8; neighbours 1 Nb at 1.95 Å, 1 Ti at 1.98 Å, 1 Gd at 2.38 Å, 1 Na at 2.95 Å
O ×8; neighbours 1 Ti at 1.94 Å, 1 Nb at 1.99 Å, 1 Na at 2.46 Å, 1 Gd at 2.51 Å
F ×4; neighbours 2 Na at 2.21 Å, 2 Gd at 2.25 Å
Volume 134.1 Å³ per formula unit, formation energy -827 kcal/mol

NaGdTiNbO6F
Space group P4_322 (No. 95), 44 atoms in the conventional cell
Cell: a = 7.220 Å, c = 10.235 Å
Na ×4; neighbours 2 F at 2.19 Å, 6 O at 2.50–2.72 Å
Gd ×4; neighbours 2 F at 2.25 Å, 6 O at 2.40–2.59 Å
Ti ×4; neighbours 6 O at 1.94–1.97 Å
Nb ×4; neighbours 6 O at 1.96–1.98 Å
O ×4; neighbours 2 Nb at 1.96 Å, 2 Na at 2.50 Å
O ×8; neighbours 1 Ti at 1.95 Å, 1 Nb at 1.96 Å, 1 Gd at 2.44 Å, 1 Na at 2.68 Å
O ×8; neighbours 1 Ti at 1.97 Å, 1 Nb at 1.98 Å, 1 Gd at 2.40 Å, 1 Na at 2.72 Å
O ×4; neighbours 2 Ti at 1.94 Å, 2 Gd at 2.59 Å
F ×4; neighbours 2 Na at 2.19 Å, 2 Gd at 2.25 Å
Volume 133.4 Å³ per formula unit, formation energy -827 kcal/mol

---

Relaxed crystal structure (±0.03 eV/atom)

NaSr3GdP3O12F
Space group P-3 (No. 147), 42 atoms in the conventional cell
Cell: a = 9.502 Å, c = 7.103 Å
Na ×2 at 0.6667 0.3333 0.9752
Sr ×6 at 0.9782 0.2371 0.7602
Gd ×2 at 0.6667 0.3333 0.4751
P ×6 at 0.9698 0.3750 0.2584
O ×6 at 0.1502 0.5012 0.2834
O ×6 at 0.8695 0.4582 0.2190
O ×6 at 0.9548 0.2562 0.1041
O ×6 at 0.8936 0.2742 0.4393
F ×2 at 0.0000 0.0000 0.7088
Volume 277.7 Å³ per formula unit, formation energy −3.311 eV/atom